# Crystal structures of Ba2Ti6N2O11 (calculated, machine-learned potential, ±3 kcal/mol)

1) Cm, 267.9 Å³ per formula unit, energy above the lowest 4.3 kcal/mol; a = 15.279 Å, b = 3.875 Å, c = 9.140 Å, β = 98.0 °
   Ba: 8 O at 2.70–3.31 Å, 3 N at 3.00–3.29 Å
   Ti: 0 to 3 N at 1.83–1.98 Å, 3 to 6 O at 1.76–2.26 Å
   N: 2 to 3 Ti at 1.83–1.98 Å, 2 to 4 Ba at 3.00–3.29 Å
   O: 2 to 4 Ti at 1.76–2.26 Å, 0 to 2 Ba at 2.70–3.31 Å

2) C2/m, 266.0 Å³ per formula unit, energy above the lowest 6.6 kcal/mol; a = 15.007 Å, b = 3.914 Å, c = 9.152 Å, β = 98.4 °
   Ba: 11 O at 2.65–3.24 Å
   Ti: 3 to 6 O at 1.78–2.31 Å, 0 to 3 N at 1.89–2.14 Å
   N: 4 Ti at 1.89–2.14 Å
   O: 2 to 4 Ti at 1.78–2.31 Å, 1 to 4 Ba at 2.65–3.24 Å

3) Cm, 266.2 Å³ per formula unit, energy above the lowest 0.0 kcal/mol; a = 15.099 Å, b = 3.916 Å, c = 9.106 Å, β = 98.5 °
   Ba: 9 to 10 O at 2.68–3.24 Å, 1 to 2 N at 3.08–3.25 Å
   Ti: 3 to 6 O at 1.77–2.25 Å, 0 to 3 N at 1.90–2.08 Å, 0 to 2 Ti at 2.84 Å
   N: 3 to 4 Ti at 1.90–2.08 Å, 1 to 2 Ba at 3.08–3.25 Å
   O: 2 to 4 Ti at 1.77–2.25 Å, 0 to 4 Ba at 2.68–3.24 Å

4) Cm, 265.2 Å³ per formula unit, energy above the lowest 1.2 kcal/mol; a = 15.079 Å, b = 3.914 Å, c = 9.082 Å, β = 98.3 °
   Ba: 10 to 11 O at 2.66–3.19 Å, 0 to 1 N at 3.22 Å
   Ti: 4 to 6 O at 1.80–2.24 Å, 0 to 2 N at 1.92–2.18 Å
   N: 4 Ti at 1.92–2.18 Å, 0 to 1 Ba at 3.22 Å
   O: 2 to 4 Ti at 1.80–2.24 Å, 0 to 4 Ba at 2.66–3.19 Å